## Polymorphs of BaAgSb (computed, ±1.9 kJ/mol)

1) P6_3/mmc, 91.4 Å³ per formula unit, relative energy 0.0 kJ/mol; a = 4.813 Å, c = 9.118 Å
   Ba (0.000, 0.000, 0.000): 6 Sb at 3.59 Å, 6 Ag at 3.59 Å, 8 Ba at 4.56–4.81 Å
   Ag (0.667, 0.333, 0.750): 3 Sb at 2.78 Å, 6 Ba at 3.59 Å
   Sb (0.667, 0.333, 0.250): 3 Ag at 2.78 Å, 6 Ba at 3.59 Å

2) P6_3/mmc, 94.1 Å³ per formula unit, relative energy 146.0 kJ/mol; a = 5.649 Å, c = 6.815 Å
   Ba (0.667, 0.333, 0.750): 5 Sb at 3.26–3.41 Å, 6 Ag at 3.68 Å, 6 Ba at 4.72 Å
   Ag (0.000, 0.000, 0.500): 2 Ag at 3.41 Å, 6 Ba at 3.68 Å
   Sb (0.667, 0.333, 0.250): 5 Ba at 3.26–3.41 Å

* * *

## Polymorphs of BaAl2O6 (±6 kJ/mol)

1) P2_12_12_1, 139.5 Å³ per formula unit, energy above the lowest 225.3 kJ/mol; a = 7.591 Å, b = 11.089 Å, c = 13.259 Å
   Ba: 9 to 10 O at 2.63–3.55 Å
   Al: 4 to 5 O at 1.72–2.27 Å
   O: 1 to 3 Al at 1.72–2.27 Å, 0 to 2 Ba at 2.63–3.55 Å, 0 to 1 O at 1.53 Å

2) P2_1, 143.3 Å³ per formula unit, energy above the lowest 0.4 kJ/mol; a = 5.490 Å, b = 10.906 Å, c = 9.572 Å, β = 90.3 °
   Ba: 8 to 9 O at 2.67–3.53 Å
   Al: 4 O at 1.72–1.92 Å
   O: 0 to 2 Al at 1.72–1.92 Å, 1 to 2 Ba at 2.67–3.53 Å, 0 to 1 O at 1.33 Å

3) Pbca, 130.9 Å³ per formula unit, energy above the lowest 289.6 kJ/mol; a = 7.195 Å, b = 11.196 Å, c = 13.003 Å
   Ba: 11 O at 2.69–3.07 Å
   Al: 4 to 5 O at 1.72–1.90 Å
   O: 1 to 2 Al at 1.72–1.90 Å, 1 to 2 Ba at 2.69–3.07 Å

4) Pc, 142.6 Å³ per formula unit, energy above the lowest 0.0 kJ/mol; a = 9.557 Å, b = 5.489 Å, c = 14.156 Å, β = 129.8 °
   Ba: 9 O at 2.67–3.56 Å
   Al: 4 O at 1.72–1.91 Å
   O: 0 to 2 Al at 1.72–1.91 Å, 1 to 2 Ba at 2.67–3.56 Å, 0 to 1 O at 1.33–1.35 Å

* * *

## Polymorphs of BaAl4O7 (±7 meV/atom)

1) Pnma, 161.4 Å³ per formula unit, relative energy 0 meV/atom; a = 5.539 Å, b = 12.734 Å, c = 9.156 Å
   Ba (0.370, 0.250, 0.048): 10 O at 2.74–3.60 Å
   Al (0.821, 0.425, 0.162): 4 O at 1.72–1.80 Å
   Al (0.630, 0.627, 0.314): 4 O at 1.71–1.82 Å
   O (0.336, 0.564, 0.310): 3 Al at 1.80–1.82 Å, 1 Ba at 3.41 Å
   O (0.756, 0.383, 0.987): 2 Al at 1.71 Å, 1 Ba at 2.78 Å
   O (0.594, 0.376, 0.275): 2 Al at 1.74 Å, 2 Ba at 2.74–2.90 Å
   O (0.053, 0.750, 0.251): 2 Al at 1.73 Å, 2 Ba at 2.75–3.60 Å
2) Pnma, 159.2 Å³ per formula unit, relative energy 27 meV/atom; a = 10.240 Å, b = 12.816 Å, c = 4.854 Å
   Ba (0.333, 0.750, 0.266): 12 O at 2.89–3.61 Å
   Al (0.157, 0.498, 0.199): 4 O at 1.72–1.78 Å
   Al (0.409, 0.368, 0.203): 4 O at 1.73–1.79 Å
   O (0.162, 0.750, 0.791): 2 Al at 1.73 Å, 2 Ba at 2.90–3.09 Å
   O (0.110, 0.614, 0.349): 2 Al at 1.73–1.75 Å, 2 Ba at 2.90–3.38 Å
   O (0.188, 0.529, 0.849): 3 Al at 1.77–1.79 Å, 1 Ba at 3.61 Å
   O (0.071, 0.382, 0.205): 2 Al at 1.72 Å, 2 Ba at 2.89–3.36 Å

* * *

## Polymorphs of BaAlSi5N7O2

1) P1, 193.6 Å³ per formula unit, energy above the lowest 0 meV/atom; a = 4.878 Å, b = 6.756 Å, c = 6.795 Å, α = 74.4 °, β = 69.7 °, γ = 69.1 °
   Ba: 11 N at 2.74–3.64 Å, 2 O at 2.89–3.48 Å
   Al: 1 O at 1.77 Å, 3 N at 1.83–1.86 Å
   Si: 0 to 1 O at 1.62–1.64 Å, 3 to 4 N at 1.68–1.80 Å
   N: 2 to 3 Si at 1.68–1.80 Å, 0 to 1 Al at 1.83–1.86 Å, 1 to 2 Ba at 2.74–3.64 Å
   O: 1 to 2 Si at 1.62–1.64 Å, 0 to 1 Al at 1.77 Å, 0 to 2 Ba at 2.89–3.48 Å
2) Pc, 194.4 Å³ per formula unit, energy above the lowest 808 meV/atom; a = 6.427 Å, b = 6.698 Å, c = 9.321 Å, β = 104.4 °
   Ba: 10 N at 2.67–3.68 Å, 3 O at 2.69–3.54 Å
   Al: 4 N at 1.80–2.02 Å, 1 O at 1.92 Å
   Si: 0 to 1 O at 1.68–1.94 Å, 2 to 4 N at 1.68–1.88 Å, 1 to 2 Si at 2.29–2.57 Å
   N: 0 to 1 N at 1.53–1.57 Å, 1 to 3 Si at 1.68–1.88 Å, 1 to 2 Ba at 2.67–3.68 Å, 0 to 1 Al at 1.80–2.02 Å
   O: 2 Si at 1.68–1.94 Å, 0 to 1 Al at 1.92 Å, 1 to 2 Ba at 2.69–3.54 Å